Crystal structure (calculated, ±1.2 kcal/mol per atom)

Mg4PrY
Space group F-43m (No. 216), 24 atoms in the conventional cell
Cell: a = 8.574 Å
Pr ×4; neighbours 12 Mg at 3.55 Å, 4 Y at 3.71 Å
Y ×4; neighbours 12 Mg at 3.55 Å, 4 Pr at 3.71 Å
Mg ×16; neighbours 6 Mg at 3.03 Å, 3 Y at 3.55 Å, 3 Pr at 3.55 Å
Volume 157.6 Å³ per formula unit, formation energy -15 kcal/mol
Same arrangement of atoms: TiNbCr4, ErPdCu4, TmCu4Ag, Be4CoGe


Crystal structures (±0.03 eV/atom)

### Li3MnF5
Space group P-1 (No. 2), 18 atoms in the conventional cell
Cell: a = 5.015 Å, b = 5.566 Å, c = 7.682 Å, α = 97.25 °, β = 107.88 °, γ = 111.91 °
Li ×2 at 0.6837 0.4545 0.9109
Li ×2 at 0.3323 0.9725 0.6988
Li ×2 at 0.9403 0.5630 0.2970
Mn ×1 at 0.0000 0.0000 0.0000
Mn ×1 at 0.5000 0.5000 0.5000
F ×2 at 0.9576 0.7141 0.5380
F ×2 at 0.7492 0.7480 0.1376
F ×2 at 0.6319 0.2645 0.6698
F ×2 at 0.8791 0.2977 0.0739
F ×2 at 0.4411 0.2497 0.2405
Volume 91.1 Å³ per formula unit, formation energy -3.077 eV/atom

### TiW2O8
Space group P2/c (No. 13), 22 atoms in the conventional cell
Cell: a = 4.872 Å, b = 5.716 Å, c = 10.324 Å, β = 118.12 °
Ti ×2 at 0.5000 0.3279 0.7500
W ×4 at 0.7220 0.1810 0.4851
O ×4 at 0.2869 0.3411 0.8653
O ×4 at 0.8080 0.8895 0.3902
O ×4 at 0.7544 0.5934 0.8751
O ×4 at 0.3213 0.8865 0.8859
Volume 126.8 Å³ per formula unit, formation energy -2.425 eV/atom